Crystal structures (computed, ±0.7 kcal/mol per atom)

### NiSbP2O8
Space group P2_1/m (No. 11), 24 atoms in the conventional cell
Cell: a = 4.750 Å, b = 6.052 Å, c = 9.731 Å, β = 93.11 °
Ni ×2 at 0.4084 0.7500 0.2725; neighbours 6 O at 1.96–2.16 Å
Sb ×2 at 0.9184 0.2500 0.2135; neighbours 6 O at 2.02–2.15 Å, 1 P at 2.81 Å
P ×2 at 0.3726 0.2500 0.4112; neighbours 4 O at 1.49–1.58 Å, 1 Sb at 2.81 Å
P ×2 at 0.8437 0.7500 0.0868; neighbours 4 O at 1.50–1.56 Å
O ×2 at 0.6613 0.7500 0.4380; neighbours 1 P at 1.49 Å, 1 Ni at 1.96 Å
O ×2 at 0.6861 0.2500 0.3814; neighbours 1 P at 1.53 Å, 1 Sb at 2.02 Å
O ×4 at 0.2130 0.0541 0.3330; neighbours 1 P at 1.58 Å, 1 Sb at 2.13 Å, 1 Ni at 2.16 Å
O ×4 at 0.7042 0.9460 0.1628; neighbours 1 P at 1.56 Å, 1 Sb at 2.15 Å, 1 Ni at 2.16 Å
O ×2 at 0.1592 0.7500 0.1051; neighbours 1 P at 1.50 Å, 1 Ni at 1.96 Å
O ×2 at 0.2426 0.2500 0.0669; neighbours 1 P at 1.53 Å, 1 Sb at 2.15 Å
Volume 139.6 Å³ per formula unit, formation energy -542 kcal/mol

---

### NiSb3P6O24
Space group P1 (No. 1), 34 atoms in the conventional cell
Cell: a = 8.132 Å, b = 8.176 Å, c = 8.675 Å, α = 62.20 °, β = 89.90 °, γ = 60.53 °
Ni ×1 at 0.1508 0.7010 0.4474; neighbours 6 O at 1.87–2.03 Å
Sb ×1 at 0.8496 0.2984 0.5535; neighbours 6 O at 1.93–1.96 Å
Sb ×1 at 0.6423 0.7142 0.9278; neighbours 6 O at 1.92–1.94 Å
Sb ×1 at 0.3589 0.2821 0.0755; neighbours 6 O at 1.92–1.95 Å
P ×1 at 0.2486 0.7867 0.7374; neighbours 4 O at 1.51–1.54 Å
P ×1 at 0.9671 0.5074 0.7427; neighbours 4 O at 1.50–1.54 Å
P ×1 at 0.5305 0.2138 0.7459; neighbours 4 O at 1.48–1.55 Å
P ×1 at 0.4569 0.7839 0.2575; neighbours 4 O at 1.50–1.55 Å
P ×1 at 0.0401 0.5043 0.2562; neighbours 4 O at 1.49–1.55 Å
P ×1 at 0.7550 0.2097 0.2512; neighbours 4 O at 1.47–1.56 Å
O ×1 at 0.6823 0.4264 0.0650; neighbours 1 P at 1.55 Å, 1 Sb at 1.92 Å
O ×1 at 0.4893 0.8132 0.0733; neighbours 1 P at 1.54 Å, 1 Sb at 1.94 Å
O ×1 at 0.0366 0.9758 0.6992; neighbours 1 P at 1.54 Å, 1 Sb at 1.95 Å
O ×1 at 0.8867 0.6203 0.0756; neighbours 1 P at 1.54 Å, 1 Sb at 1.94 Å
O ×1 at 0.3884 0.8528 0.7643; neighbours 1 P at 1.54 Å, 1 Sb at 1.94 Å
O ×1 at 0.2862 0.7384 0.5884; neighbours 1 P at 1.51 Å, 1 Ni at 1.87 Å
O ×1 at 0.9893 0.3336 0.7036; neighbours 1 P at 1.54 Å, 1 Sb at 1.93 Å
O ×1 at 0.7610 0.6209 0.7657; neighbours 1 P at 1.53 Å, 1 Sb at 1.94 Å
O ×1 at 0.6319 0.9824 0.7721; neighbours 1 P at 1.54 Å, 1 Sb at 1.92 Å
O ×1 at 0.6610 0.6221 0.4041; neighbours 1 P at 1.55 Å, 1 Sb at 1.96 Å
O ×1 at 0.3171 0.7110 0.2965; neighbours 1 P at 1.50 Å, 1 Ni at 1.88 Å
O ×1 at 0.0248 0.3149 0.4034; neighbours 1 P at 1.55 Å, 1 Sb at 1.94 Å
O ×1 at 0.9863 0.6870 0.5979; neighbours 1 P at 1.50 Å, 1 Ni at 1.87 Å
O ×1 at 0.6831 0.2782 0.7105; neighbours 1 P at 1.55 Å, 1 Sb at 1.93 Å
O ×1 at 0.3373 0.3699 0.6035; neighbours 1 P at 1.48 Å, 1 Ni at 2.00 Å
O ×1 at 0.3756 0.0085 0.2377; neighbours 1 P at 1.53 Å, 1 Sb at 1.94 Å
O ×1 at 0.2451 0.3829 0.2341; neighbours 1 P at 1.53 Å, 1 Sb at 1.93 Å
O ×1 at 0.0090 0.6733 0.2983; neighbours 1 P at 1.49 Å, 1 Ni at 1.90 Å
O ×1 at 0.7073 0.2735 0.3964; neighbours 1 P at 1.56 Å, 1 Sb at 1.93 Å
O ×1 at 0.6114 0.1430 0.2369; neighbours 1 P at 1.54 Å, 1 Sb at 1.92 Å
O ×1 at 0.1186 0.3664 0.9305; neighbours 1 P at 1.54 Å, 1 Sb at 1.94 Å
O ×1 at 0.9634 0.0380 0.2926; neighbours 1 P at 1.47 Å, 1 Ni at 2.03 Å
O ×1 at 0.5171 0.1803 0.9346; neighbours 1 P at 1.54 Å, 1 Sb at 1.93 Å
O ×1 at 0.2914 0.5853 0.9205; neighbours 1 P at 1.53 Å, 1 Sb at 1.95 Å
Volume 424.3 Å³ per formula unit, formation energy -1627 kcal/mol

---

### Sr2NiScPO3
Space group P4/nmm (No. 129), 16 atoms in the conventional cell, origin choice 2
Cell: a = 4.030 Å, c = 15.158 Å
Sr ×2 at 0.7500 0.7500 0.8232; neighbours 4 O at 2.54 Å, 5 P at 3.28–3.74 Å
Sr ×2 at 0.7500 0.7500 0.5890; neighbours 9 O at 2.40–2.87 Å
Sc ×2 at 0.2500 0.2500 0.6999; neighbours 5 O at 1.98–2.04 Å
Ni ×2 at 0.7500 0.2500 0.0000; neighbours 4 P at 2.28 Å, 4 Ni at 2.85 Å
P ×2 at 0.2500 0.2500 0.9302; neighbours 4 Ni at 2.28 Å, 5 Sr at 3.28–3.74 Å
O ×4 at 0.2500 0.7500 0.7215; neighbours 2 Sc at 2.04 Å, 4 Sr at 2.54–2.84 Å
O ×2 at 0.2500 0.2500 0.5693; neighbours 1 Sc at 1.98 Å, 5 Sr at 2.40–2.87 Å
Volume 123.1 Å³ per formula unit, formation energy -494 kcal/mol

---

### NiSnP2O8
Space group P2_1/m (No. 11), 24 atoms in the conventional cell
Cell: a = 4.814 Å, b = 5.774 Å, c = 9.771 Å, β = 90.23 °
Ni ×2 at 0.5749 0.7500 0.2257; neighbours 6 O at 1.96–2.22 Å
Sn ×2 at 0.0642 0.2500 0.2739; neighbours 6 O at 1.98–2.11 Å
P ×2 at 0.6297 0.2500 0.0846; neighbours 4 O at 1.49–1.58 Å
P ×2 at 0.1176 0.7500 0.4111; neighbours 4 O at 1.49–1.57 Å
O ×2 at 0.3258 0.7500 0.0658; neighbours 1 P at 1.49 Å, 1 Ni at 1.97 Å
O ×2 at 0.3203 0.2500 0.1163; neighbours 1 P at 1.52 Å, 1 Sn at 1.98 Å
O ×2 at 0.8110 0.7500 0.3898; neighbours 1 P at 1.49 Å, 1 Ni at 1.96 Å
O ×2 at 0.8110 0.2500 0.4362; neighbours 1 P at 1.53 Å, 1 Sn at 2.00 Å
O ×4 at 0.7808 0.0456 0.1617; neighbours 1 P at 1.58 Å, 1 Ni at 2.07 Å, 1 Sn at 2.11 Å
O ×4 at 0.2665 0.9591 0.3403; neighbours 1 P at 1.57 Å, 1 Sn at 2.05 Å, 1 Ni at 2.22 Å
Volume 135.8 Å³ per formula unit, formation energy -604 kcal/mol